## Crystal structure (computed, machine-learned potential, ±3 kJ/mol per atom)

Na4InSi2GePO12
Space group Cc (No. 9), 84 atoms in the conventional cell
Cell: a = 15.113 Å, b = 8.841 Å, c = 8.772 Å, β = 124.51 °
Na ×4; neighbours 7 O at 2.27–2.82 Å
Na ×4; neighbours 8 O at 2.28–2.95 Å
Na ×4; neighbours 8 O at 2.34–2.89 Å
Na ×4; neighbours 6 O at 2.30–2.80 Å
In ×4; neighbours 6 O at 2.01–2.23 Å
Si ×4; neighbours 4 O at 1.60–1.65 Å
Si ×4; neighbours 4 O at 1.57–1.66 Å
Ge ×4; neighbours 6 O at 1.86–2.04 Å
P ×4; neighbours 4 O at 1.51–1.55 Å
O ×4; neighbours 1 P at 1.51 Å, 1 In at 2.06 Å, 1 Na at 2.31 Å
O ×4; neighbours 1 Si at 1.61 Å, 1 In at 2.05 Å, 2 Na at 2.44–2.55 Å
O ×4; neighbours 1 Si at 1.57 Å, 1 In at 2.01 Å, 2 Na at 2.34–2.95 Å
O ×4; neighbours 1 Si at 1.66 Å, 1 Ge at 1.86 Å, 2 Na at 2.34–2.59 Å
O ×4; neighbours 1 Si at 1.65 Å, 1 Ge at 1.87 Å, 2 Na at 2.60–2.82 Å
O ×4; neighbours 1 P at 1.55 Å, 1 Ge at 1.99 Å, 2 Na at 2.89 Å
O ×4; neighbours 1 Si at 1.62 Å, 1 In at 2.17 Å, 3 Na at 2.37–2.43 Å
O ×4; neighbours 1 Si at 1.60 Å, 1 In at 2.08 Å, 3 Na at 2.28–2.67 Å
O ×4; neighbours 1 P at 1.52 Å, 1 In at 2.23 Å, 3 Na at 2.37–2.53 Å
O ×4; neighbours 1 P at 1.55 Å, 1 Ge at 2.04 Å, 3 Na at 2.30–2.61 Å
O ×4; neighbours 1 Si at 1.64 Å, 1 Ge at 1.86 Å, 3 Na at 2.27–2.93 Å
O ×4; neighbours 1 Si at 1.66 Å, 1 Ge at 1.90 Å, 3 Na at 2.33–2.64 Å
Volume 241.4 Å³ per formula unit, formation energy −4992 kJ/mol